# Mixtures of solids and their lowest-energy products at 0 K (calculated)

GdBr3 + Be: no products of lower energy found
EuCl3 + MoCl4: no products of lower energy found